Relaxed crystal structure (computed, ±0.03 eV per atom)

NbP2Se2Cl5
Space group P2_1/c (No. 14), 80 atoms in the conventional cell
Cell: a = 6.203 Å, b = 13.061 Å, c = 26.679 Å, β = 99.48 °
Nb ×4 at 0.9758 0.1082 0.8016; neighbours 5 Cl at 2.27–2.33 Å, 1 P at 2.72 Å
Nb ×4 at 0.7505 0.2016 0.0252; neighbours 5 Cl at 2.26–2.35 Å, 1 P at 2.73 Å
P ×4 at 0.6616 0.3352 0.0977; neighbours 1 P at 2.24 Å, 2 Se at 2.24–2.26 Å, 1 Nb at 2.73 Å
P ×4 at 0.7481 0.4085 0.2057; neighbours 2 Se at 2.23–2.26 Å, 1 P at 2.24 Å, 1 Nb at 2.72 Å
P ×4 at 0.4797 0.4110 0.8838; neighbours 3 Se at 2.27 Å
P ×4 at 0.0575 0.9199 0.3576; neighbours 1 Se at 2.21 Å, 2 P at 2.24 Å
Se ×4 at 0.4096 0.0482 0.5665; neighbours 2 P at 2.24–2.27 Å
Se ×4 at 0.8863 0.5796 0.1158; neighbours 2 P at 2.21–2.28 Å
Se ×4 at 0.4876 0.0385 0.3028; neighbours 2 P at 2.23–2.27 Å
Se ×4 at 0.5912 0.2363 0.6705; neighbours 2 P at 2.26 Å
Cl ×4 at 0.4209 0.9120 0.9281; neighbours 1 Nb at 2.31 Å
Cl ×4 at 0.1630 0.9005 0.0370; neighbours 1 Nb at 2.26 Å
Cl ×4 at 0.3029 0.5117 0.6737; neighbours 1 Nb at 2.32 Å
Cl ×4 at 0.0656 0.1837 0.0847; neighbours 1 Nb at 2.32 Å
Cl ×4 at 0.1130 0.5418 0.2736; neighbours 1 Nb at 2.31 Å
Cl ×4 at 0.1118 0.6422 0.9993; neighbours 1 Nb at 2.35 Å
Cl ×4 at 0.2002 0.1340 0.8766; neighbours 1 Nb at 2.27 Å
Cl ×4 at 0.8154 0.7054 0.7459; neighbours 1 Nb at 2.33 Å
Cl ×4 at 0.2567 0.7517 0.1986; neighbours 1 Nb at 2.33 Å
Cl ×4 at 0.4055 0.2546 0.9856; neighbours 1 Nb at 2.33 Å
Volume 266.5 Å³ per formula unit, formation energy -8.73 eV per formula unit

Relaxed crystal structures

NaTaNbSi2PO12
Space group P1 (No. 1), 108 atoms in the conventional cell
Cell: a = 8.742 Å, b = 8.749 Å, c = 22.124 Å, α = 89.68 °, β = 89.98 °, γ = 60.04 °
Na: neighbours 6 O at 2.42–2.54 Å
Ta: neighbours 6 O at 1.88–2.07 Å
Nb: neighbours 6 O at 1.87–2.09 Å
Si: neighbours 4 O at 1.60–1.63 Å
P: neighbours 4 O at 1.52–1.54 Å
O: neighbours 0 to 1 Si at 1.60–1.63 Å, 0 to 1 Nb at 1.87–2.09 Å, 0 to 1 P at 1.52–1.54 Å, 0 to 1 Ta at 1.88–2.07 Å, 0 to 1 Na at 2.42–2.54 Å
Volume 244.3 Å³ per formula unit, formation energy -52.54 eV per formula unit

---

NaTi2Nb2SiP5O24
Space group P1 (No. 1), 105 atoms in the conventional cell
Cell: a = 8.589 Å, b = 8.594 Å, c = 21.854 Å, α = 89.82 °, β = 89.94 °, γ = 60.09 °
Na: neighbours 6 O at 2.38–2.60 Å
Ti: neighbours 6 O at 1.78–2.05 Å
Nb: neighbours 6 O at 1.88–2.03 Å
Si: neighbours 4 O at 1.59–1.64 Å
P: neighbours 4 O at 1.50–1.56 Å
O: neighbours 0 to 1 P at 1.50–1.56 Å, 0 to 1 Nb at 1.88–2.03 Å, 0 to 1 Si at 1.59–1.64 Å, 0 to 1 Ti at 1.78–2.05 Å, 0 to 1 Na at 2.38–2.60 Å
Volume 466.1 Å³ per formula unit, formation energy -97.79 eV per formula unit

---

Na2TiNbSi2PO12
Space group Cc (No. 9), 76 atoms in the conventional cell
Cell: a = 15.196 Å, b = 8.757 Å, c = 8.878 Å, β = 125.14 °
Na ×4 at 0.1846 0.0585 0.7574; neighbours 8 O at 2.32–3.01 Å
Na ×4 at 0.2529 0.2750 0.4916; neighbours 6 O at 2.31–2.63 Å
Ti ×4 at 0.1031 0.2471 0.0652; neighbours 6 O at 1.81–2.05 Å
Nb ×4 at 0.3933 0.2492 0.9314; neighbours 6 O at 1.89–2.08 Å
Si ×4 at 0.5020 0.4586 0.7573; neighbours 4 O at 1.61–1.64 Å
Si ×4 at 0.3525 0.8891 0.7455; neighbours 4 O at 1.60–1.64 Å
P ×4 at 0.1447 0.3987 0.7551; neighbours 4 O at 1.50–1.55 Å
O ×4 at 0.6538 0.8548 0.9280; neighbours 1 P at 1.51 Å, 1 Ti at 2.01 Å
O ×4 at 0.5810 0.5586 0.9413; neighbours 1 Si at 1.62 Å, 1 Ti at 1.90 Å, 2 Na at 2.51–2.85 Å
O ×4 at 0.4682 0.8225 0.9118; neighbours 1 Si at 1.62 Å, 1 Ti at 1.81 Å
O ×4 at 0.8408 0.6393 0.0532; neighbours 1 Si at 1.63 Å, 1 Nb at 1.93 Å, 1 Na at 2.42 Å
O ×4 at 0.9339 0.9235 0.0837; neighbours 1 Si at 1.64 Å, 1 Nb at 1.89 Å
O ×4 at 0.0391 0.6681 0.0844; neighbours 1 P at 1.55 Å, 1 Nb at 1.95 Å, 1 Na at 3.01 Å
O ×4 at 0.2564 0.1840 0.2467; neighbours 1 Si at 1.60 Å, 1 Ti at 2.00 Å, 2 Na at 2.34–2.41 Å
O ×4 at 0.0801 0.1463 0.2328; neighbours 1 Si at 1.61 Å, 1 Ti at 1.93 Å, 2 Na at 2.32–2.55 Å
O ×4 at 0.1499 0.4311 0.2382; neighbours 1 P at 1.50 Å, 1 Ti at 2.05 Å, 1 Na at 2.31 Å
O ×4 at 0.2338 0.3178 0.7503; neighbours 1 P at 1.55 Å, 1 Nb at 2.08 Å, 2 Na at 2.40–2.50 Å
O ×4 at 0.4161 0.3570 0.7642; neighbours 1 Si at 1.61 Å, 1 Nb at 1.95 Å, 1 Na at 2.37 Å
O ×4 at 0.3464 0.0744 0.7618; neighbours 1 Si at 1.64 Å, 1 Nb at 1.97 Å, 2 Na at 2.44–2.63 Å
Volume 241.5 Å³ per formula unit, formation energy -54.68 eV per formula unit

---

NaTiNbSiP2O12
Space group Cc (No. 9), 216 atoms in the conventional cell
Cell: a = 14.950 Å, b = 8.632 Å, c = 21.879 Å, β = 90.16 °
Na ×4 at 0.4993 0.5038 0.4969; neighbours 6 O at 2.35–2.55 Å
Na ×4 at 0.6634 0.0002 0.8304; neighbours 6 O at 2.37–2.54 Å
Na ×4 at 0.3388 0.0073 0.1635; neighbours 6 O at 2.38–2.57 Å
Ti ×4 at 0.9987 0.0009 0.3557; neighbours 6 O at 1.83–2.00 Å
Ti ×4 at 0.6697 0.9903 0.6892; neighbours 6 O at 1.79–2.06 Å
Ti ×4 at 0.3282 0.9985 0.0224; neighbours 6 O at 1.79–2.06 Å
Nb ×4 at 0.5002 0.4949 0.6427; neighbours 6 O at 1.88–2.01 Å
Nb ×4 at 0.6659 0.0012 0.9761; neighbours 6 O at 1.88–2.00 Å
Nb ×4 at 0.3309 0.9972 0.3093; neighbours 6 O at 1.85–2.05 Å
Si ×4 at 0.8542 0.1415 0.2508; neighbours 4 O at 1.60–1.63 Å
Si ×4 at 0.6696 0.7084 0.5837; neighbours 4 O at 1.60–1.63 Å
Si ×4 at 0.1852 0.1397 0.9176; neighbours 4 O at 1.59–1.64 Å
P ×4 at 0.5015 0.2149 0.2510; neighbours 4 O at 1.51–1.54 Å
P ×4 at 0.6417 0.6517 0.2511; neighbours 4 O at 1.50–1.55 Å
P ×4 at 0.5224 0.1369 0.5843; neighbours 4 O at 1.50–1.55 Å
P ×4 at 0.8096 0.1464 0.5848; neighbours 4 O at 1.51–1.54 Å
P ×4 at 0.3361 0.7117 0.9178; neighbours 4 O at 1.52–1.55 Å
P ×4 at 0.4748 0.1450 0.9173; neighbours 4 O at 1.51–1.55 Å
O ×4 at 0.5113 0.3129 0.3083; neighbours 1 P at 1.52 Å, 1 Ti at 1.93 Å
O ×4 at 0.9063 0.0761 0.3096; neighbours 1 Si at 1.60 Å, 1 Ti at 1.83 Å
O ×4 at 0.5892 0.6047 0.3072; neighbours 1 P at 1.51 Å, 1 Ti at 1.94 Å
O ×4 at 0.4930 0.6815 0.6938; neighbours 1 P at 1.54 Å, 1 Nb at 1.96 Å
O ×4 at 0.0986 0.9172 0.6928; neighbours 1 P at 1.55 Å, 1 Nb at 1.95 Å
O ×4 at 0.4135 0.3939 0.6903; neighbours 1 Si at 1.63 Å, 1 Nb at 1.88 Å
O ×4 at 0.6774 0.8196 0.6430; neighbours 1 Si at 1.62 Å, 1 Ti at 1.79 Å
O ×4 at 0.5716 0.0803 0.6402; neighbours 1 P at 1.51 Å, 1 Ti at 1.97 Å
O ×4 at 0.7566 0.1099 0.6419; neighbours 1 P at 1.51 Å, 1 Ti at 1.96 Å
O ×4 at 0.6583 0.1820 0.0238; neighbours 1 Si at 1.63 Å, 1 Nb at 1.88 Å
O ×4 at 0.7630 0.9191 0.0274; neighbours 1 P at 1.54 Å, 1 Nb at 1.97 Å
O ×4 at 0.5779 0.8934 0.0258; neighbours 1 P at 1.55 Å, 1 Nb at 1.95 Å
O ×4 at 0.3438 0.8102 0.9750; neighbours 1 P at 1.52 Å, 1 Ti at 1.94 Å
O ×4 at 0.2383 0.0728 0.9765; neighbours 1 Si at 1.62 Å, 1 Ti at 1.79 Å
O ×4 at 0.4220 0.1031 0.9734; neighbours 1 P at 1.51 Å, 1 Ti at 1.98 Å
O ×4 at 0.3263 0.1880 0.3604; neighbours 1 P at 1.53 Å, 1 Nb at 1.99 Å
O ×4 at 0.4316 0.9224 0.3589; neighbours 1 P at 1.54 Å, 1 Nb at 1.96 Å
O ×4 at 0.2467 0.8996 0.3576; neighbours 1 Si at 1.64 Å, 1 Nb at 1.85 Å
O ×4 at 0.4173 0.3925 0.4136; neighbours 1 P at 1.52 Å, 1 Ti at 1.99 Å, 1 Na at 2.39 Å
O ×4 at 0.4849 0.6810 0.4127; neighbours 1 P at 1.51 Å, 1 Ti at 2.00 Å, 1 Na at 2.40 Å
O ×4 at 0.0894 0.9384 0.4128; neighbours 1 Si at 1.59 Å, 1 Ti at 1.92 Å, 1 Na at 2.35 Å
O ×4 at 0.5810 0.6019 0.5876; neighbours 1 Si at 1.62 Å, 1 Nb at 1.94 Å, 1 Na at 2.48 Å
O ×4 at 0.5129 0.3155 0.5865; neighbours 1 P at 1.55 Å, 1 Nb at 1.99 Å, 1 Na at 2.55 Å
O ×4 at 0.9024 0.0680 0.5865; neighbours 1 P at 1.54 Å, 1 Nb at 2.01 Å, 1 Na at 2.50 Å
O ×4 at 0.5817 0.8914 0.7458; neighbours 1 P at 1.51 Å, 1 Ti at 2.00 Å, 1 Na at 2.41 Å
O ×4 at 0.6483 0.1749 0.7471; neighbours 1 P at 1.50 Å, 1 Ti at 2.06 Å, 1 Na at 2.38 Å
O ×4 at 0.7570 0.9355 0.7468; neighbours 1 Si at 1.60 Å, 1 Ti at 1.87 Å, 1 Na at 2.37 Å
O ×4 at 0.7511 0.1100 0.9202; neighbours 1 P at 1.55 Å, 1 Nb at 2.00 Å, 1 Na at 2.54 Å
O ×4 at 0.6792 0.8265 0.9209; neighbours 1 Si at 1.62 Å, 1 Nb at 1.94 Å, 1 Na at 2.49 Å
O ×4 at 0.5690 0.0707 0.9196; neighbours 1 P at 1.55 Å, 1 Nb at 1.99 Å, 1 Na at 2.49 Å
O ×4 at 0.2581 0.8955 0.0802; neighbours 1 Si at 1.60 Å, 1 Ti at 1.87 Å, 1 Na at 2.39 Å
O ×4 at 0.3228 0.1804 0.0795; neighbours 1 P at 1.51 Å, 1 Ti at 2.01 Å, 1 Na at 2.38 Å
O ×4 at 0.4316 0.9373 0.0795; neighbours 1 P at 1.50 Å, 1 Ti at 2.06 Å, 1 Na at 2.38 Å
O ×4 at 0.4155 0.1180 0.2533; neighbours 1 P at 1.53 Å, 1 Nb at 2.05 Å, 1 Na at 2.47 Å
O ×4 at 0.3456 0.8298 0.2535; neighbours 1 Si at 1.63 Å, 1 Nb at 1.91 Å, 1 Na at 2.50 Å
O ×4 at 0.2365 0.0804 0.2535; neighbours 1 P at 1.55 Å, 1 Nb at 2.00 Å, 1 Na at 2.57 Å
Volume 235.3 Å³ per formula unit, formation energy -51.08 eV per formula unit

Relaxed crystal structures (±0.03 eV/atom)

### Na6Zn8Nb16Si15S21O144
Space group P1 (No. 1), 210 atoms in the conventional cell
Cell: a = 8.622 Å, b = 14.987 Å, c = 22.328 Å, α = 90.30 °, β = 90.05 °, γ = 90.03 °
Na: neighbours 4 to 6 O at 2.23–2.94 Å
Nb: neighbours 6 O at 1.80–2.21 Å
Zn: neighbours 4 to 6 O at 1.87–2.33 Å
Si: neighbours 4 O at 1.54–1.71 Å
S: neighbours 4 O at 1.42–1.56 Å
O: neighbours 0 to 1 Si at 1.54–1.71 Å, 0 to 1 Zn at 1.87–2.33 Å, 0 to 1 Na at 2.23–2.94 Å, 0 to 1 S at 1.42–1.56 Å, 0 to 1 Nb at 1.80–2.21 Å
Volume 2885.1 Å³ per formula unit, formation energy -2.244 eV/atom

---

### NaZr3NbSi3S3O24
Space group P1 (No. 1), 105 atoms in the conventional cell
Cell: a = 8.840 Å, b = 8.850 Å, c = 22.842 Å, α = 90.05 °, β = 90.43 °, γ = 119.81 °
Na: neighbours 5 to 6 O at 2.22–2.76 Å
Zr: neighbours 6 O at 1.91–2.35 Å
Nb: neighbours 6 O at 1.80–2.28 Å
Si: neighbours 4 O at 1.58–1.69 Å
S: neighbours 4 O at 1.44–1.49 Å
O: neighbours 0 to 1 S at 1.44–1.49 Å, 0 to 1 Zr at 1.91–2.35 Å, 0 to 1 Si at 1.58–1.69 Å, 0 to 1 Na at 2.22–2.76 Å, 0 to 1 Nb at 1.80–2.28 Å
Volume 516.8 Å³ per formula unit, formation energy -2.664 eV/atom

NaZNbSiP2O12 in Cc (No. 9): Z = Ti, Zr and Hf

| compound | a (Å) | b (Å) | c (Å) | β (°) | volume per formula unit (Å³) | Z–O distance (Å) | energy of formation (eV/atom) |
| --- | --- | --- | --- | --- | --- | --- | --- |
| NaTiNbSiP2O12 | 14.950 | 8.632 | 21.879 | 90.2 | 235.3 | 1.79 | -2.838 |
| NaZrNbSiP2O12 | 15.227 | 8.793 | 22.285 | 90.1 | 248.6 | 1.94 | -2.928 |
| NaHfNbSiP2O12 | 15.200 | 8.775 | 22.267 | 90.2 | 247.5 | 1.94 | -2.947 |

Crystal structures of Na9MgNb5Si9O36 (±9 kcal/mol)

1) P1, 756.4 Å³ per formula unit, relative energy 0.0 kcal/mol; a = 8.898 Å, b = 12.715 Å, c = 15.434 Å, α = 65.7 °, β = 73.5 °, γ = 89.8 °
   Na: 6 to 9 O at 2.24–3.04 Å
   Mg: 6 O at 2.00–2.17 Å
   Nb: 6 O at 1.86–2.09 Å
   Si: 4 O at 1.56–1.68 Å
   O: 1 Si at 1.56–1.68 Å, 0 to 1 Nb at 1.86–2.09 Å, 0 to 3 Na at 2.24–3.04 Å, 0 to 1 Mg at 2.00–2.17 Å

2) P1, 757.4 Å³ per formula unit, relative energy 3.2 kcal/mol; a = 8.934 Å, b = 21.946 Å, c = 23.602 Å, α = 90.0 °, β = 100.9 °, γ = 90.0 °
   Na: 6 to 9 O at 2.27–3.04 Å
   Mg: 6 O at 1.99–2.20 Å
   Nb: 6 O at 1.86–2.10 Å
   Si: 4 O at 1.57–1.69 Å
   O: 1 Si at 1.57–1.69 Å, 0 to 1 Nb at 1.86–2.10 Å, 0 to 3 Na at 2.27–3.04 Å, 0 to 1 Mg at 1.99–2.20 Å

Relaxed crystal structure (±0.03 eV/atom)

### Na6Mg16Nb8Si3S33O144
Space group P1 (No. 1), 210 atoms in the conventional cell
Cell: a = 8.568 Å, b = 14.853 Å, c = 21.974 Å, α = 89.90 °, β = 89.69 °, γ = 89.89 °
Na: neighbours 5 to 7 O at 2.22–2.99 Å
Mg: neighbours 6 O at 1.87–2.16 Å
Nb: neighbours 6 O at 1.76–2.09 Å
Si: neighbours 4 O at 1.55–1.82 Å
S: neighbours 4 O at 1.42–1.60 Å
O: neighbours 0 to 1 S at 1.42–1.60 Å, 0 to 1 Mg at 1.87–2.16 Å, 0 to 1 Si at 1.55–1.82 Å, 0 to 1 Na at 2.22–2.99 Å, 0 to 1 Nb at 1.76–2.09 Å
Volume 2796.2 Å³ per formula unit, formation energy -2.110 eV/atom

Crystal structures of MgNb3SiO10 (±2 kcal/mol)

1) P1, 162.3 Å³ per formula unit, relative energy 19.5 kcal/mol; a = 4.976 Å, b = 5.365 Å, c = 6.686 Å, α = 78.5 °, β = 68.2 °, γ = 87.8 °
   Mg: 6 O at 1.94–2.16 Å
   Nb: 6 O at 1.78–2.22 Å
   Si: 5 O at 1.70–1.86 Å
   O: 0 to 1 Si at 1.70–1.86 Å, 1 to 3 Nb at 1.78–2.22 Å, 0 to 1 Mg at 1.94–2.16 Å
2) P1, 160.1 Å³ per formula unit, relative energy 7.5 kcal/mol; a = 4.793 Å, b = 5.451 Å, c = 6.670 Å, α = 101.1 °, β = 109.7 °, γ = 91.6 °
   Mg: 6 O at 1.94–2.17 Å
   Nb: 6 O at 1.80–2.36 Å
   Si: 6 O at 1.71–1.95 Å
   O: 0 to 1 Si at 1.71–1.95 Å, 1 to 3 Nb at 1.80–2.36 Å, 0 to 1 Mg at 1.94–2.17 Å
3) P1, 160.3 Å³ per formula unit, relative energy 18.8 kcal/mol; a = 4.922 Å, b = 5.443 Å, c = 6.563 Å, α = 77.4 °, β = 69.3 °, γ = 88.3 °
   Mg: 6 O at 1.93–2.25 Å
   Nb: 6 O at 1.79–2.41 Å
   Si: 6 O at 1.76–1.88 Å
   O: 0 to 1 Si at 1.76–1.88 Å, 1 to 3 Nb at 1.79–2.41 Å, 0 to 1 Mg at 1.93–2.25 Å
4) P1, 187.7 Å³ per formula unit, relative energy 0.0 kcal/mol; a = 5.280 Å, b = 5.489 Å, c = 7.309 Å, α = 72.7 °, β = 69.0 °, γ = 89.4 °
   Mg: 6 O at 1.98–2.25 Å
   Nb: 5 to 6 O at 1.84–2.21 Å
   Si: 4 O at 1.60–1.64 Å
   O: 0 to 1 Si at 1.60–1.64 Å, 1 to 3 Nb at 1.84–2.21 Å, 0 to 1 Mg at 1.98–2.25 Å

Crystal structures of NbSi2 (±7 meV/atom)

A) P6_222, 43.3 Å³ per formula unit, relative energy 0 meV/atom; a = 4.778 Å, c = 6.572 Å
   Nb (0.000, 0.500, 0.167): 10 Si at 2.61–2.82 Å, 4 Nb at 3.24 Å
   Si (0.841, 0.681, 0.500): 3 Si at 2.56–2.64 Å, 5 Nb at 2.61–2.82 Å
B) P6_422, 43.3 Å³ per formula unit, relative energy 0 meV/atom; a = 4.779 Å, c = 6.572 Å
   Nb (0.500, 0.500, 0.667): 10 Si at 2.61–2.82 Å, 4 Nb at 3.24 Å
   Si (0.681, 0.841, 0.333): 3 Si at 2.56–2.64 Å, 5 Nb at 2.61–2.82 Å

ENbSiS2O12 in Cc (No. 9): E = Al, Ga and In (±0.7 kcal/mol per atom)

compound     a (Å)   b (Å)  c (Å)   β (°)  volume per formula unit (Å³)  formation energy (kcal/mol)
AlNbSiS2O12  14.685  8.495  21.662  90.3   225.2                         -905
GaNbSiS2O12  14.754  8.505  21.801  90.4   228.0                         -830
InNbSiS2O12  15.064  8.669  22.370  90.2   243.4                         -811

Na3GNbSi3O12 in Cc (No. 9): G = Ti, Zr and Hf

compound: Na3TiNbSi3O12, Na3ZrNbSi3O12, Na3HfNbSi3O12
a (Å): 15.379, 15.596, 15.586
b (Å): 8.860, 9.044, 9.026
c (Å): 8.834, 8.953, 8.950
β (°): 124.8, 125.0, 125.0
G–O distance (Å): 1.84, 1.97, 1.97
energy of formation (kcal/mol): -1346, -1381, -1390